Cs2MAuCl6 in Fm-3m (No. 225): M = La, Nd, Gd, Tb and Er (computed, ±0.03 eV per atom)

compound: Cs2LaAuCl6, Cs2NdAuCl6, Cs2GdAuCl6, Cs2TbAuCl6, Cs2ErAuCl6
a (Å): 10.883, 10.768, 10.683, 10.655, 10.599
volume per formula unit (Å³): 322.2, 312.2, 304.8, 302.4, 297.6
M–Cl distance (Å): 2.74, 2.69, 2.64, 2.62, 2.59
energy of formation (eV per formula unit): -19.79, -19.77, -19.81, -19.90, -20.09


Cs2CaM4 in I4/mmm (No. 139): M = F, Cl and Br (±0.03 eV/atom)

compound  a (Å)  c (Å)   volume per formula unit (Å³)  M–Ca distance (Å)  energy of formation (eV/atom)
Cs2CaF4   4.465  14.749  147.0                         2.23               −3.510
Cs2CaCl4  5.321  17.088  241.9                         2.66               −2.553
Cs2CaBr4  5.601  17.827  279.6                         2.80               −2.215


Cs2CoL4 in Pnma (No. 62): L = Cl, Br and I

| compound | a (Å) | b (Å) | c (Å) | volume per formula unit (Å³) | L–Co distance (Å) | formation energy (eV/atom) |
| --- | --- | --- | --- | --- | --- | --- |
| Cs2CoCl4 | 9.679 | 7.261 | 12.760 | 224.2 | 2.26 | -1.852 |
| Cs2CoBr4 | 10.101 | 7.608 | 13.287 | 255.3 | 2.39 | -1.542 |
| Cs2CoI4 | 10.732 | 8.138 | 14.137 | 308.7 | 2.58 | -1.200 |


Z2CoS2 in Ibam (No. 72): Z = K, Rb and Cs (±0.7 kcal/mol per atom)

compound  a (Å)  b (Å)   c (Å)  volume per formula unit (Å³)  Z–S distance (Å)  formation energy from the elements (kcal/mol)
K2CoS2    6.660  12.514  6.090  126.9                         3.15              -120
Rb2CoS2   6.878  13.031  6.207  139.1                         3.32              -119
Cs2CoS2   7.156  13.678  6.294  154.0                         3.46              -123